Relaxed crystal structures (computed, machine-learned potential, ±0.05 eV per atom)

### V2OF8
Space group P2/c (No. 13), 44 atoms in the conventional cell
Cell: a = 8.204 Å, b = 4.969 Å, c = 14.605 Å, β = 105.38 °
V ×4 at 0.0744 0.7600 0.8775; neighbours 5 F at 1.68–1.97 Å, 1 O at 2.12 Å
V ×4 at 0.4668 0.0678 0.8434; neighbours 1 O at 1.61 Å, 5 F at 1.72–2.14 Å
O ×4 at 0.3077 0.9295 0.8698; neighbours 2 V at 1.61–2.12 Å
F ×2 at 0.0000 0.9194 0.7500; neighbours 2 V at 1.97 Å
F ×4 at 0.0461 0.0834 0.9129; neighbours 1 V at 1.72 Å
F ×4 at 0.1722 0.6429 0.9867; neighbours 1 V at 1.69 Å
F ×4 at 0.1459 0.5075 0.8179; neighbours 1 V at 1.72 Å
F ×4 at 0.1211 0.6422 0.6323; neighbours 1 V at 1.68 Å
F ×4 at 0.3489 0.2076 0.7251; neighbours 2 V at 1.88–2.14 Å
F ×4 at 0.4781 0.3762 0.8983; neighbours 1 V at 1.72 Å
F ×4 at 0.3649 0.9179 0.5755; neighbours 1 V at 1.73 Å
F ×2 at 0.5000 0.8008 0.7500; neighbours 2 V at 1.97 Å
Volume 143.5 Å³ per formula unit, formation energy -28.53 eV per formula unit

---

### Al2Ga2Bi2O9
Space group Pbam (No. 55), 30 atoms in the conventional cell
Cell: a = 7.817 Å, b = 8.199 Å, c = 5.809 Å
Al ×4 at 0.8538 0.1590 0.0000; neighbours 4 O at 1.73–1.80 Å
Ga ×4 at 0.0000 0.5000 0.7611; neighbours 6 O at 1.92–2.02 Å
Bi ×4 at 0.6764 0.3278 0.5000; neighbours 4 O at 2.13–2.39 Å
O ×2 at 0.5000 0.5000 0.0000; neighbours 2 Al at 1.73 Å
O ×4 at 0.6406 0.0903 0.0000; neighbours 1 Al at 1.76 Å, 2 Ga at 1.92 Å
O ×4 at 0.6485 0.0662 0.5000; neighbours 2 Ga at 1.99 Å, 2 Bi at 2.16–2.39 Å
O ×8 at 0.1289 0.7130 0.7500; neighbours 1 Al at 1.80 Å, 1 Ga at 2.02 Å, 1 Bi at 2.13 Å
Volume 186.2 Å³ per formula unit, formation energy -34.81 eV per formula unit

---

### Li2CrVH2P2O10
Space group P1 (No. 1), 54 atoms in the conventional cell
Cell: a = 5.300 Å, b = 7.272 Å, c = 14.297 Å, α = 94.98 °, β = 92.93 °, γ = 110.69 °
Li ×1 at 0.2602 0.8649 0.6934; neighbours 5 O at 1.95–2.11 Å
Li ×1 at 0.0711 0.4619 0.6416; neighbours 5 O at 1.96–2.12 Å
Li ×1 at 0.4044 0.7985 0.9723; neighbours 5 O at 1.96–2.12 Å
Li ×1 at 0.5979 0.2058 0.0247; neighbours 5 O at 1.97–2.13 Å
Li ×1 at 0.9276 0.5352 0.3597; neighbours 5 O at 1.95–2.12 Å
Li ×1 at 0.7390 0.1339 0.3081; neighbours 5 O at 1.95–2.12 Å
V ×1 at 0.6652 0.6680 0.1669; neighbours 6 O at 1.97–2.04 Å
V ×1 at 0.9994 0.9995 0.5006; neighbours 6 O at 1.98–2.04 Å
V ×1 at 0.9995 0.9996 0.9989; neighbours 6 O at 1.98–2.01 Å
Cr ×1 at 0.3351 0.3323 0.8325; neighbours 6 O at 1.97–1.99 Å
Cr ×1 at 0.3331 0.3344 0.3337; neighbours 6 O at 1.95–2.00 Å
Cr ×1 at 0.6672 0.6657 0.6675; neighbours 6 O at 1.95–2.00 Å
P ×1 at 0.0162 0.3801 0.1496; neighbours 4 O at 1.53–1.54 Å
P ×1 at 0.3176 0.9584 0.1845; neighbours 4 O at 1.53–1.55 Å
P ×1 at 0.3495 0.7098 0.4832; neighbours 4 O at 1.53–1.54 Å
P ×1 at 0.6486 0.2887 0.5181; neighbours 4 O at 1.53–1.54 Å
P ×1 at 0.6847 0.0463 0.8144; neighbours 4 O at 1.53–1.55 Å
P ×1 at 0.9835 0.6167 0.8503; neighbours 4 O at 1.53–1.54 Å
H ×1 at 0.0504 0.9859 0.3276; neighbours 1 O at 0.98 Å
H ×1 at 0.2829 0.3529 0.0019; neighbours 1 O at 0.98 Å
H ×1 at 0.3873 0.3160 0.6639; neighbours 1 O at 0.98 Å
H ×1 at 0.6154 0.6827 0.3399; neighbours 1 O at 0.98 Å
H ×1 at 0.7124 0.6489 0.9928; neighbours 1 O at 0.98 Å
H ×1 at 0.9510 0.0133 0.6735; neighbours 1 O at 0.98 Å
O ×1 at 0.0801 0.8290 0.8985; neighbours 1 P at 1.53 Å, 1 V at 1.98 Å, 1 Li at 2.06 Å
O ×1 at 0.0447 0.8352 0.2165; neighbours 1 P at 1.53 Å, 1 V at 2.00 Å
O ×1 at 0.1276 0.7874 0.4521; neighbours 1 P at 1.54 Å, 1 V at 1.98 Å, 1 Li at 2.07 Å
O ×1 at 0.2093 0.5431 0.8811; neighbours 1 P at 1.53 Å, 1 Cr at 1.97 Å, 1 Li at 2.07 Å
O ×1 at 0.3014 0.9621 0.0763; neighbours 1 P at 1.55 Å, 1 V at 2.01 Å, 2 Li at 2.04–2.13 Å
O ×1 at 0.0353 0.3772 0.2576; neighbours 1 P at 1.54 Å, 1 Cr at 2.00 Å, 2 Li at 2.01–2.12 Å
O ×1 at 0.3672 0.7053 0.5911; neighbours 1 P at 1.54 Å, 1 Cr at 2.00 Å, 2 Li at 2.02–2.12 Å
O ×1 at 0.2529 0.4976 0.4344; neighbours 1 P at 1.53 Å, 1 Cr at 1.95 Å, 1 Li at 2.09 Å
O ×1 at 0.0499 0.0972 0.3708; neighbours 1 H at 0.98 Å, 1 Li at 1.95 Å, 1 Cr at 1.98 Å, 1 V at 2.04 Å
O ×1 at 0.2879 0.5031 0.1163; neighbours 1 P at 1.53 Å, 1 V at 1.99 Å
O ×1 at 0.2831 0.2400 0.9597; neighbours 1 H at 0.98 Å, 1 Li at 1.97 Å, 1 Cr at 1.99 Å, 1 V at 2.01 Å
O ×1 at 0.5901 0.8327 0.7672; neighbours 1 P at 1.53 Å, 1 Cr at 1.95 Å, 1 Li at 2.09 Å
O ×1 at 0.5390 0.8808 0.2160; neighbours 1 P at 1.53 Å, 1 V at 1.98 Å, 1 Li at 2.07 Å
O ×1 at 0.3844 0.4279 0.7063; neighbours 1 H at 0.98 Å, 1 Li at 1.96 Å, 2 Cr at 1.99 Å
O ×1 at 0.6213 0.8331 0.4504; neighbours 1 P at 1.53 Å, 1 V at 2.00 Å
O ×1 at 0.3768 0.1658 0.5511; neighbours 1 P at 1.53 Å, 1 V at 1.99 Å
O ×1 at 0.6164 0.5713 0.2968; neighbours 1 H at 0.98 Å, 1 Li at 1.95 Å, 1 Cr at 1.98 Å, 1 V at 2.04 Å
O ×1 at 0.4593 0.1196 0.7832; neighbours 1 P at 1.53 Å, 1 Cr at 1.97 Å, 1 Li at 2.06 Å
O ×1 at 0.4134 0.1707 0.2329; neighbours 1 P at 1.53 Å, 1 Cr at 1.95 Å, 1 Li at 2.10 Å
O ×1 at 0.7164 0.7614 0.0363; neighbours 1 H at 0.98 Å, 1 Li at 1.96 Å, 2 V at 1.99–2.04 Å
O ×1 at 0.7112 0.4940 0.8833; neighbours 1 P at 1.53 Å, 1 Cr at 1.98 Å
O ×1 at 0.9495 0.9015 0.6300; neighbours 1 H at 0.98 Å, 1 Li at 1.95 Å, 1 Cr at 1.97 Å, 1 V at 2.04 Å
O ×1 at 0.7445 0.5010 0.5665; neighbours 1 P at 1.53 Å, 1 Cr at 1.95 Å, 1 Li at 2.11 Å
O ×1 at 0.6307 0.2921 0.4102; neighbours 1 P at 1.54 Å, 1 Cr at 2.00 Å, 2 Li at 2.01–2.12 Å
O ×1 at 0.9641 0.6207 0.7423; neighbours 1 P at 1.54 Å, 1 Cr at 2.00 Å, 2 Li at 2.00–2.11 Å
O ×1 at 0.7020 0.0436 0.9227; neighbours 1 P at 1.55 Å, 1 V at 2.00 Å, 2 Li at 2.02–2.12 Å
O ×1 at 0.7942 0.4577 0.1184; neighbours 1 P at 1.54 Å, 1 V at 1.97 Å, 1 Li at 2.08 Å
O ×1 at 0.8708 0.2115 0.5493; neighbours 1 P at 1.54 Å, 1 V at 1.98 Å, 1 Li at 2.06 Å
O ×1 at 0.9579 0.1688 0.7822; neighbours 1 P at 1.53 Å, 1 Cr at 1.99 Å
O ×1 at 0.9190 0.1687 0.1009; neighbours 1 P at 1.53 Å, 1 V at 1.99 Å, 1 Li at 2.08 Å
Volume 170.5 Å³ per formula unit, formation energy -42.96 eV per formula unit

---

### Pb15TiO17
Space group Pmm2 (No. 25), 33 atoms in the conventional cell
Cell: a = 3.811 Å, b = 32.633 Å, c = 4.874 Å
Ti ×1 at 0.5000 0.5000 0.8566; neighbours 5 O at 1.71–2.00 Å
Pb ×2 at 0.0000 0.6847 0.2400; neighbours 4 O at 2.28–2.33 Å
Pb ×2 at 0.0000 0.8108 0.2402; neighbours 4 O at 2.28–2.33 Å
Pb ×2 at 0.0000 0.9369 0.2405; neighbours 4 O at 2.28–2.33 Å
Pb ×2 at 0.0000 0.5588 0.2634; neighbours 6 O at 2.34–2.95 Å
Pb ×2 at 0.5000 0.7478 0.7587; neighbours 4 O at 2.28–2.33 Å
Pb ×2 at 0.5000 0.8739 0.7590; neighbours 4 O at 2.28–2.33 Å
Pb ×1 at 0.5000 0.0000 0.7591; neighbours 4 O at 2.28–2.33 Å
Pb ×2 at 0.5000 0.3787 0.7632; neighbours 4 O at 2.27–2.36 Å
O ×2 at 0.0000 0.6218 0.0179; neighbours 4 Pb at 2.27–2.38 Å
O ×2 at 0.0000 0.7478 0.0157; neighbours 4 Pb at 2.28–2.33 Å
O ×2 at 0.0000 0.8739 0.0160; neighbours 4 Pb at 2.28–2.33 Å
O ×1 at 0.0000 0.5000 0.9811; neighbours 2 Ti at 2.00 Å, 2 Pb at 2.36 Å
O ×2 at 0.5000 0.6847 0.9828; neighbours 4 Pb at 2.28–2.33 Å
O ×2 at 0.5000 0.8108 0.9832; neighbours 4 Pb at 2.28–2.33 Å
O ×2 at 0.5000 0.9370 0.9835; neighbours 4 Pb at 2.28–2.33 Å
O ×2 at 0.5000 0.4430 0.9854; neighbours 1 Ti at 1.96 Å, 3 Pb at 2.34–2.36 Å
O ×1 at 0.5000 0.5000 0.5048; neighbours 1 Ti at 1.71 Å, 4 Pb at 2.95 Å
O ×1 at 0.0000 0.0000 0.0161; neighbours 4 Pb at 2.28–2.33 Å
Volume 606.1 Å³ per formula unit, formation energy -43.74 eV per formula unit

---

### Pr2PdSi3
Space group P6/mmm (No. 191), 12 atoms in the conventional cell
Cell: a = 8.218 Å, c = 4.217 Å
Pr ×3 at 0.5000 0.0000 0.5000; neighbours 4 Pd at 3.17 Å, 8 Si at 3.18 Å, 8 Pr at 4.11–4.22 Å
Pr ×1 at 0.0000 0.0000 0.5000; neighbours 12 Si at 3.16 Å, 8 Pr at 4.11–4.22 Å
Si ×6 at 0.1657 0.3315 0.0000; neighbours 2 Si at 2.36 Å, 1 Pd at 2.39 Å, 6 Pr at 3.16 Å
Pd ×2 at 0.3333 0.6667 0.0000; neighbours 3 Si at 2.39 Å, 6 Pr at 3.17 Å
Volume 123.3 Å³ per formula unit, formation energy -5.86 eV per formula unit

---

### K2HgGaF6
Space group Fm-3m (No. 225), 40 atoms in the conventional cell
Cell: a = 8.694 Å
K ×8 at 0.2500 0.2500 0.2500; neighbours 12 F at 3.09 Å
Ga ×4 at 0.0000 0.0000 0.5000; neighbours 6 F at 1.89 Å
Hg ×4 at 0.0000 0.0000 0.0000; neighbours 6 F at 2.46 Å
F ×24 at 0.7169 0.0000 0.0000; neighbours 1 Ga at 1.89 Å, 1 Hg at 2.46 Å, 4 K at 3.09 Å
Volume 164.3 Å³ per formula unit, formation energy -25.12 eV per formula unit

* * *

Relaxed crystal structures (±0.7 kcal/mol per atom)

### CO3
Space group P1 (No. 1), 4 atoms in the conventional cell
Cell: a = 3.414 Å, b = 4.150 Å, c = 4.164 Å, α = 113.88 °, β = 97.58 °, γ = 92.12 °
C ×1 at 0.8319 0.9544 0.2042
O ×1 at 0.0007 0.2796 0.3001
O ×1 at 0.0520 0.0387 0.5199
O ×1 at 0.6154 0.7272 0.9759
Volume 53.2 Å³ per formula unit, formation energy -46 kcal/mol

### Na2Zn4Sn4SiS11O48
Space group P1 (No. 1), 210 atoms in the conventional cell
Cell: a = 8.344 Å, b = 14.383 Å, c = 22.519 Å, α = 89.99 °, β = 89.95 °, γ = 89.89 °
Na: neighbours 6 to 8 O at 2.26–3.02 Å
Zn: neighbours 6 O at 1.88–2.21 Å
Si: neighbours 4 O at 1.58–1.65 Å
Sn: neighbours 6 O at 1.88–2.12 Å
S: neighbours 4 O at 1.42–1.53 Å
O: neighbours 0 to 1 S at 1.42–1.53 Å, 0 to 1 Zn at 1.88–2.21 Å, 0 to 1 Sn at 1.88–2.12 Å, 0 to 1 Si at 1.58–1.65 Å, 0 to 2 Na at 2.26–3.02 Å
Volume 900.8 Å³ per formula unit, formation energy -2813 kcal/mol